Crystal structure (computed, machine-learned potential, ±0.05 eV/atom)

### Cd9Mn2N8
Space group C2/m (No. 12), 38 atoms in the conventional cell
Cell: a = 17.234 Å, b = 4.601 Å, c = 7.366 Å, β = 107.70 °
Mn ×4 at 0.1972 0.0000 0.2095; neighbours 3 N at 1.78–1.82 Å
Cd ×2 at 0.5000 0.0000 0.5000; neighbours 2 N at 2.06 Å
Cd ×4 at 0.0302 0.0000 0.2194; neighbours 5 N at 2.31–2.53 Å
Cd ×4 at 0.3313 0.0000 0.5680; neighbours 5 N at 2.30–2.64 Å
Cd ×4 at 0.3966 0.0000 0.0292; neighbours 4 N at 2.31–2.47 Å
Cd ×4 at 0.1950 0.0000 0.7799; neighbours 4 N at 2.30–2.52 Å
N ×4 at 0.1129 0.0000 0.9879; neighbours 1 Mn at 1.82 Å, 5 Cd at 2.31–2.53 Å
N ×4 at 0.1709 0.0000 0.4255; neighbours 1 Mn at 1.78 Å, 5 Cd at 2.30–2.64 Å
N ×4 at 0.3029 0.0000 0.2246; neighbours 1 Mn at 1.79 Å, 4 Cd at 2.30–2.47 Å
N ×4 at 0.4737 0.0000 0.7552; neighbours 5 Cd at 2.06–2.42 Å
Volume 278.2 Å³ per formula unit, formation energy 0.416 eV/atom